## Crystal structures (calculated, ±1.2 kcal/mol per atom)

### Nd2Fe17C
Space group C2/m (No. 12), 40 atoms in the conventional cell
Cell: a = 9.682 Å, b = 8.622 Å, c = 6.482 Å, β = 98.50 °
Nd ×4 at 0.1612 0.5000 0.3504; neighbours 1 C at 2.56 Å, 19 Fe at 3.06–3.33 Å, 3 Nd at 3.91–4.93 Å
Fe ×4 at 0.4040 0.5000 0.0971; neighbours 13 Fe at 2.39–2.75 Å, 1 Nd at 3.06 Å
Fe ×4 at 0.8426 0.5000 0.1475; neighbours 1 C at 1.92 Å, 9 Fe at 2.47–2.67 Å, 3 Nd at 3.17–3.26 Å
Fe ×8 at 0.0964 0.7537 0.6561; neighbours 9 Fe at 2.48–2.67 Å, 3 Nd at 3.08–3.31 Å
Fe ×4 at 0.0000 0.7163 0.0000; neighbours 1 C at 1.86 Å, 10 Fe at 2.44–2.72 Å, 2 Nd at 3.17 Å
Fe ×8 at 0.8570 0.1434 0.7136; neighbours 10 Fe at 2.44–2.75 Å, 2 Nd at 3.06–3.10 Å
Fe ×2 at 0.5000 0.5000 0.5000; neighbours 10 Fe at 2.44–2.64 Å, 2 Nd at 3.28 Å
Fe ×4 at 0.2500 0.2500 0.0000; neighbours 10 Fe at 2.44–2.64 Å, 2 Nd at 3.33 Å
C ×2 at 0.0000 0.5000 0.0000; neighbours 4 Fe at 1.86–1.92 Å, 2 Nd at 2.56 Å
Volume 267.6 Å³ per formula unit, formation energy 6 kcal/mol

### Ti
Space group Fm-3m (No. 225), 4 atoms in the conventional cell
Cell: a = 4.128 Å
Ti ×4 at 0.0000 0.0000 0.0000; neighbours 12 Ti at 2.92 Å
Volume 17.6 Å³ per formula unit, formation energy 2 kcal/mol

### BaRu2N2
Space group I4/m (No. 87), 20 atoms in the conventional cell
Cell: a = 6.360 Å, c = 9.637 Å
Ba ×4 at 0.5000 0.5000 0.2854; neighbours 4 N at 2.96 Å
Ru ×8 at 0.3372 0.8874 0.5000; neighbours 3 N at 1.89–1.95 Å, 1 Ru at 2.52 Å
N ×8 at 0.3084 0.8716 0.0000; neighbours 3 Ru at 1.89–1.95 Å, 2 Ba at 2.96 Å
Volume 97.4 Å³ per formula unit, formation energy 2 kcal/mol

### SiO2
Space group P1 (No. 1), 102 atoms in the conventional cell
Cell: a = 11.292 Å, b = 11.752 Å, c = 11.836 Å, α = 82.92 °, β = 86.12 °, γ = 89.79 °
Si: neighbours 3 to 5 O at 1.50–1.79 Å, 0 to 2 Si at 2.38–2.45 Å
O: neighbours 1 to 3 Si at 1.50–1.79 Å
Volume 45.7 Å³ per formula unit, formation energy -204 kcal/mol

### LiSr4CuC2O10
Space group I-42m (No. 121), 36 atoms in the conventional cell
Cell: a = 5.500 Å, c = 14.527 Å
Sr ×8 at 0.5000 0.0000 0.1139; neighbours 10 O at 2.53–3.20 Å
Li ×2 at 0.5000 0.5000 0.0000; neighbours 6 O at 2.06–2.15 Å
Cu ×2 at 0.5000 0.5000 0.5000; neighbours 4 O at 1.83 Å
C ×4 at 0.0000 0.0000 0.2632; neighbours 3 O at 1.28 Å
O ×8 at 0.2347 0.2347 0.0031; neighbours 1 Cu at 1.83 Å, 1 Li at 2.06 Å, 4 Sr at 2.53–2.59 Å
O ×8 at 0.8559 0.1441 0.2201; neighbours 1 C at 1.28 Å, 4 Sr at 2.62–3.20 Å
O ×4 at 0.0000 0.0000 0.3518; neighbours 1 C at 1.29 Å, 1 Li at 2.15 Å, 4 Sr at 2.79 Å
Volume 219.7 Å³ per formula unit, formation energy -1005 kcal/mol

### KCaEuWO6
Space group P4_2 (No. 77), 40 atoms in the conventional cell
Cell: a = 8.193 Å, c = 8.144 Å
K ×2 at 0.0000 0.0000 0.4851; neighbours 12 O at 2.67–3.53 Å
K ×2 at 0.5000 0.5000 0.5229; neighbours 12 O at 2.58–3.53 Å
Ca ×2 at 0.5000 0.0000 0.0059; neighbours 8 O at 2.36–2.91 Å
Ca ×2 at 0.0000 0.5000 0.9350; neighbours 8 O at 2.33–2.85 Å
Eu ×4 at 0.7428 0.2447 0.7430; neighbours 6 O at 2.22–2.38 Å
W ×4 at 0.2461 0.7485 0.2489; neighbours 6 O at 1.88–2.01 Å
O ×4 at 0.2036 0.7064 0.0256; neighbours 1 W at 1.88 Å, 1 Eu at 2.38 Å, 1 Ca at 2.49 Å, 2 K at 2.95 Å
O ×4 at 0.8008 0.6977 0.9783; neighbours 1 W at 1.97 Å, 1 Eu at 2.22 Å, 1 Ca at 2.33 Å, 2 K at 2.97 Å
O ×4 at 0.0251 0.7198 0.3133; neighbours 1 W at 1.90 Å, 1 Eu at 2.29 Å, 1 Ca at 2.40 Å, 2 K at 2.70–3.53 Å
O ×4 at 0.9803 0.7703 0.7164; neighbours 1 W at 1.92 Å, 1 Eu at 2.28 Å, 2 K at 2.67–2.89 Å, 2 Ca at 2.81–2.85 Å
O ×4 at 0.2840 0.5270 0.2939; neighbours 1 W at 1.88 Å, 1 Eu at 2.27 Å, 2 K at 2.58–2.84 Å, 1 Ca at 2.91 Å
O ×4 at 0.2085 0.4833 0.7043; neighbours 1 W at 2.01 Å, 1 Eu at 2.29 Å, 2 Ca at 2.36–2.54 Å, 2 K at 2.81–3.53 Å
Volume 136.7 Å³ per formula unit, formation energy -648 kcal/mol

### LaP3O14
Space group P2_12_12 (No. 18), 72 atoms in the conventional cell
Cell: a = 12.821 Å, b = 13.594 Å, c = 6.949 Å
La ×4 at 0.2903 0.2138 0.6680; neighbours 8 O at 2.39–3.33 Å
P ×4 at 0.0383 0.3355 0.5806; neighbours 4 O at 1.48–1.60 Å
P ×4 at 0.2150 0.4722 0.5745; neighbours 4 O at 1.48–1.60 Å
P ×4 at 0.1477 0.6331 0.8147; neighbours 4 O at 1.48–1.60 Å
O ×4 at 0.2591 0.0477 0.5718; neighbours 1 P at 1.48 Å, 1 La at 2.39 Å
O ×4 at 0.2347 0.3334 0.0021; neighbours 1 O at 1.28 Å, 1 La at 2.92 Å
O ×4 at 0.1985 0.7055 0.6848; neighbours 1 P at 1.49 Å, 1 La at 2.46 Å
O ×4 at 0.5500 0.3223 0.9070; neighbours 1 O at 1.21 Å
O ×4 at 0.1613 0.9162 0.8148; neighbours 1 O at 1.25 Å
O ×4 at 0.0276 0.6218 0.7572; neighbours 2 P at 1.60 Å
O ×4 at 0.2889 0.3907 0.6120; neighbours 1 P at 1.48 Å, 1 La at 2.44 Å
O ×4 at 0.3463 0.1497 0.9750; neighbours 1 P at 1.48 Å, 1 La at 2.41 Å
O ×4 at 0.1098 0.2584 0.6552; neighbours 1 P at 1.49 Å, 1 La at 2.39 Å
O ×4 at 0.1926 0.5250 0.7767; neighbours 2 P at 1.60 Å
O ×4 at 0.6027 0.0696 0.4810; neighbours 2 P at 1.59 Å
O ×4 at 0.4686 0.1897 0.5821; neighbours 1 P at 1.48 Å, 1 La at 2.39 Å
O ×4 at 0.0994 0.1151 0.0098; neighbours 1 O at 1.21 Å
O ×4 at 0.3252 0.3702 0.0310; neighbours 2 O at 1.25–1.28 Å, 1 La at 3.33 Å
Volume 302.8 Å³ per formula unit, formation energy -812 kcal/mol

### Sr3Mo3N5
Space group P-1 (No. 2), 22 atoms in the conventional cell
Cell: a = 6.073 Å, b = 7.864 Å, c = 8.326 Å, α = 109.59 °, β = 103.48 °, γ = 102.88 °
Sr ×2 at 0.7484 0.4415 0.5965; neighbours 5 N at 2.50–2.98 Å
Sr ×2 at 0.6554 0.8545 0.8840; neighbours 7 N at 2.55–2.94 Å
Sr ×2 at 0.6810 0.6854 0.2301; neighbours 5 N at 2.53–2.90 Å
Mo ×2 at 0.9016 0.3153 0.9630; neighbours 4 N at 1.92–2.07 Å, 2 Mo at 2.67–2.89 Å
Mo ×2 at 0.7219 0.0193 0.6008; neighbours 4 N at 2.02–2.10 Å, 3 Mo at 2.71–2.89 Å
Mo ×2 at 0.0860 0.8735 0.6785; neighbours 4 N at 1.97–2.07 Å, 1 Mo at 2.75 Å
N ×2 at 0.0035 0.0856 0.8363; neighbours 3 Mo at 1.99–2.10 Å, 3 Sr at 2.55–2.66 Å
N ×2 at 0.7197 0.7401 0.5601; neighbours 2 Mo at 2.07–2.10 Å, 4 Sr at 2.50–2.69 Å
N ×2 at 0.7555 0.5182 0.9225; neighbours 2 Mo at 2.00–2.07 Å, 4 Sr at 2.53–2.94 Å
N ×2 at 0.3886 0.9465 0.6319; neighbours 3 Mo at 1.97–2.08 Å, 3 Sr at 2.74–2.90 Å
N ×2 at 0.1907 0.7595 0.8595; neighbours 2 Mo at 1.92–2.05 Å, 3 Sr at 2.69–2.98 Å
Volume 172.0 Å³ per formula unit, formation energy -134 kcal/mol

---

## Crystal structure (±0.7 kcal/mol per atom)

### Li4FeTe3O12
Space group P1 (No. 1), 20 atoms in the conventional cell
Cell: a = 5.092 Å, b = 5.394 Å, c = 7.396 Å, α = 85.67 °, β = 89.90 °, γ = 89.93 °
Li ×1 at 0.9941 0.5826 0.2654
Li ×1 at 0.5070 0.0525 0.8023
Li ×1 at 0.0032 0.6064 0.8108
Li ×1 at 0.4945 0.9440 0.2081
Fe ×1 at 0.9996 0.0229 0.0015
Te ×1 at 0.5017 0.4979 0.5058
Te ×1 at 0.0027 0.0057 0.5007
Te ×1 at 0.4967 0.4985 0.0026
O ×1 at 0.6966 0.8062 0.4261
O ×1 at 0.8754 0.9837 0.7405
O ×1 at 0.6665 0.1886 0.0532
O ×1 at 0.8200 0.3152 0.4297
O ×1 at 0.1990 0.3220 0.9290
O ×1 at 0.6392 0.4886 0.7527
O ×1 at 0.3653 0.5035 0.2518
O ×1 at 0.7979 0.6818 0.0561
O ×1 at 0.1827 0.6826 0.5655
O ×1 at 0.3118 0.7991 0.9417
O ×1 at 0.1234 0.9843 0.2593
O ×1 at 0.3228 0.1767 0.5682
Volume 202.6 Å³ per formula unit, formation energy −726 kcal/mol